# Crystal structures (computed, from a machine-learned potential, ±0.07 eV per atom)

### ThCu2Sn2
Space group P4/nmm (No. 129), 10 atoms in the conventional cell, origin choice 2
Cell: a = 4.386 Å, c = 10.545 Å
Th ×2 at 0.2500 0.2500 0.2427; neighbours 9 Sn at 3.33–3.92 Å, 9 Cu at 3.35–4.15 Å, 4 Th at 4.39 Å
Cu ×2 at 0.2500 0.7500 0.0000; neighbours 4 Sn at 2.58 Å, 4 Cu at 3.10 Å, 4 Th at 3.37 Å
Cu ×2 at 0.7500 0.7500 0.3635; neighbours 5 Sn at 2.48–2.62 Å, 5 Th at 3.35–4.15 Å
Sn ×2 at 0.7500 0.7500 0.1286; neighbours 5 Cu at 2.48–2.58 Å, 5 Th at 3.33–3.92 Å
Sn ×2 at 0.2500 0.7500 0.5000; neighbours 4 Cu at 2.62 Å, 4 Sn at 3.10 Å, 4 Th at 3.49 Å
Volume 101.4 Å³ per formula unit, formation energy -2.36 eV per formula unit

### Th4Cu6Sn7
Space group P4mm (No. 99), 17 atoms in the conventional cell
Cell: a = 4.347 Å, c = 19.797 Å
Th ×1 at 0.5000 0.5000 0.3800; neighbours 9 Sn at 3.19–3.72 Å, 4 Cu at 3.22 Å, 4 Th at 4.35 Å
Th ×1 at 0.5000 0.5000 0.8957; neighbours 8 Sn at 3.20–3.33 Å, 6 Cu at 3.22–4.00 Å, 4 Th at 4.35 Å
Th ×1 at 0.0000 0.0000 0.1223; neighbours 8 Cu at 3.03–3.20 Å, 5 Sn at 3.34–3.61 Å, 4 Th at 4.35 Å
Th ×1 at 0.0000 0.0000 0.6291; neighbours 9 Sn at 3.30–4.09 Å, 8 Cu at 3.33–3.36 Å, 4 Th at 4.35 Å
Cu ×2 at 0.5000 0.0000 0.0156; neighbours 6 Cu at 2.50–3.07 Å, 2 Sn at 2.64 Å, 4 Th at 3.03–3.22 Å
Cu ×2 at 0.5000 0.0000 0.4998; neighbours 4 Sn at 2.56–2.66 Å, 4 Cu at 3.07 Å, 4 Th at 3.22–3.36 Å
Cu ×1 at 0.5000 0.5000 0.0778; neighbours 4 Cu at 2.50 Å, 5 Th at 3.20–3.61 Å
Cu ×1 at 0.5000 0.5000 0.6937; neighbours 5 Sn at 2.49–2.63 Å, 5 Th at 3.33–4.00 Å
Sn ×2 at 0.5000 0.0000 0.2503; neighbours 4 Sn at 3.07 Å, 4 Th at 3.34–3.36 Å
Sn ×2 at 0.5000 0.0000 0.7683; neighbours 2 Cu at 2.63 Å, 4 Sn at 3.07 Å, 4 Th at 3.33–3.51 Å
Sn ×1 at 0.5000 0.5000 0.5680; neighbours 5 Cu at 2.49–2.56 Å, 5 Th at 3.30–3.72 Å
Sn ×1 at 0.0000 0.0000 0.4224; neighbours 4 Cu at 2.66 Å, 5 Th at 3.19–4.09 Å
Sn ×1 at 0.0000 0.0000 0.9401; neighbours 4 Cu at 2.64 Å, 5 Th at 3.20–3.61 Å
Volume 374.1 Å³ per formula unit, formation energy -7.61 eV per formula unit

### Ti5CuSn3
Space group P6_3/mcm (No. 193), 18 atoms in the conventional cell
Cell: a = 8.140 Å, c = 5.530 Å
Ti ×6 at 0.0000 0.7295 0.2500; neighbours 2 Cu at 2.60 Å, 5 Sn at 2.77–2.91 Å, 10 Ti at 3.30–3.81 Å
Ti ×4 at 0.6667 0.3333 0.0000; neighbours 8 Ti at 2.76–3.30 Å, 6 Sn at 2.89 Å
Cu ×2 at 0.0000 0.0000 0.0000; neighbours 6 Ti at 2.60 Å, 2 Cu at 2.76 Å
Sn ×6 at 0.0000 0.3822 0.2500; neighbours 9 Ti at 2.77–2.91 Å, 2 Sn at 3.37 Å
Volume 158.7 Å³ per formula unit, formation energy -3.86 eV per formula unit

### TiCuSn
Space group P6_3mc (No. 186), 6 atoms in the conventional cell
Cell: a = 4.359 Å, c = 6.065 Å
Ti ×2 at 0.0000 0.0000 0.4973; neighbours 6 Cu at 2.83–3.06 Å, 6 Sn at 2.91–2.96 Å, 2 Ti at 3.03 Å
Cu ×2 at 0.6667 0.3333 0.2851; neighbours 5 Sn at 2.53–3.31 Å, 6 Ti at 2.83–3.06 Å
Sn ×2 at 0.6667 0.3333 0.7397; neighbours 5 Cu at 2.53–3.31 Å, 6 Ti at 2.91–2.96 Å
Volume 49.9 Å³ per formula unit, formation energy -0.96 eV per formula unit

# Crystal structure (±0.05 eV/atom)

Tm3Cu4Sn4
Space group Immm (No. 71), 22 atoms in the conventional cell
Cell: a = 4.102 Å, b = 8.341 Å, c = 13.286 Å
Tm ×4 at 0.5000 0.5000 0.6468
Tm ×2 at 0.5000 0.5000 0.0000
Cu ×8 at 0.5000 0.7374 0.1882
Sn ×4 at 0.0000 0.5000 0.8243
Sn ×4 at 0.5000 0.8391 0.0000
Volume 227.3 Å³ per formula unit, formation energy -0.444 eV/atom